## Crystal structures (computed, machine-learned potential, ±0.03 eV/atom)

### PtTe
Space group P6_3/mmc (No. 194), 4 atoms in the conventional cell
Cell: a = 4.196 Å, c = 5.571 Å
Te ×2 at 0.6667 0.3333 0.7500; neighbours 6 Pt at 2.79 Å
Pt ×2 at 0.0000 0.0000 0.5000; neighbours 2 Pt at 2.79 Å, 6 Te at 2.79 Å
Volume 42.5 Å³ per formula unit, formation energy -0.145 eV/atom

### Pt2Te3
Space group R-3m (No. 166), 30 atoms in the conventional cell
Cell: a = 3.986 Å, c = 50.797 Å
Te ×6 at 0.0000 0.0000 0.2454; neighbours 3 Pt at 2.68 Å
Te ×6 at 0.6667 0.3333 0.2955; neighbours 3 Pt at 2.60 Å
Te ×6 at 0.6667 0.3333 0.1914; neighbours 3 Pt at 2.67 Å
Pt ×6 at 0.3333 0.6667 0.2182; neighbours 6 Te at 2.67 Å
Pt ×6 at 0.3333 0.6667 0.0139; neighbours 3 Te at 2.60 Å, 3 Pt at 2.70 Å
Volume 116.5 Å³ per formula unit, formation energy -0.365 eV/atom

### PtTe2
Space group P-3m1 (No. 164), 3 atoms in the conventional cell
Cell: a = 4.010 Å, c = 5.198 Å
Te ×2 at 0.6667 0.3333 0.7382; neighbours 3 Pt at 2.69 Å
Pt ×1 at 0.0000 0.0000 0.0000; neighbours 6 Te at 2.69 Å
Volume 72.4 Å³ per formula unit, formation energy -0.394 eV/atom

---

## Crystal structure (±3 kJ/mol per atom)

### Pt3Te4
Space group R-3m (No. 166), 21 atoms in the conventional cell
Cell: a = 3.974 Å, c = 35.282 Å
Te ×6; neighbours 3 Pt at 2.60 Å
Te ×6; neighbours 3 Pt at 2.68 Å
Pt ×6; neighbours 3 Te at 2.60 Å, 3 Pt at 2.70 Å
Pt ×3; neighbours 6 Te at 2.68 Å
Volume 160.9 Å³ per formula unit, formation energy -238 kJ/mol

---

## Lowest-energy products of mixtures of solids, 0 K

PtTe2 + PdTe: no products of lower energy found

Sb2O5 + WO2 -> 2 SbO2 + WO3
Formation energies (eV): Sb2O5 -10.55; WO2 -6.15; SbO2 -4.78; WO3 -8.82.
ΔE = 2×(-4.78) + 1×(-8.82) − 1×(-10.55) − 1×(-6.15) = -1.68 ± 0.17 eV

LiI + Pr: no products of lower energy found

HF + SnF4: no products of lower energy found

PbI2 + 2 Cs -> Pb + 2 CsI
Formation energies (eV): PbI2 -1.81; Cs 0.00; Pb 0.00; CsI -3.61.
ΔE = 1×(0.00) + 2×(-3.61) − 1×(-1.81) − 2×(0.00) = -5.41 ± 0.1 eV

TiF4 + Ir: no products of lower energy found

H2S + GeS2: no products of lower energy found

3 NbI5 + 5 Sc -> 3 Nb + 5 ScI3
Formation energies (eV): NbI5 -2.869; Sc 0.000; Nb 0.000; ScI3 -5.196.
ΔE = 3×(0.000) + 5×(-5.196) − 3×(-2.869) − 5×(0.000) ≈ -17.37 ± 0.5 eV

---

7 PtTe + 7 Mg = 2 MgPt3 + 5 MgTe + PtTe2
Formation energies (eV): PtTe -0.6149; Mg 0.0000; MgPt3 -2.1819; MgTe -2.1507; PtTe2 -1.1814.
ΔE = 2×(-2.1819) + 5×(-2.1507) + 1×(-1.1814) − 7×(-0.6149) − 7×(0.0000) ≈ -11.99 ± 0.8 eV

Dy2S3 + Al: no products of lower energy found

10 B2O3 + 30 Ca = 3 CaB6 + 24 CaO + Ca3B2O6
Formation energies (eV): B2O3 -13.420; Ca 0.000; CaB6 -3.012; CaO -6.584; Ca3B2O6 -35.762.
ΔE = 3×(-3.012) + 24×(-6.584) + 1×(-35.762) − 10×(-13.420) − 30×(0.000) ≈ -68.61 ± 0.8 eV

---

PtTe2 + MgTe: no products of lower energy found
CeI3 + BeI2: no products of lower energy found

---

## Tellurides of Pt (±0.03 eV per atom of the compound)

- PtTe: Te per Pt 1.00, formation energy per Pt -0.61 eV, formation energy per Te -0.61 eV
- Pt3Te4: Te per Pt 1.33, formation energy per Pt -0.82 eV, formation energy per Te -0.62 eV
- Pt2Te3: Te per Pt 1.50, formation energy per Pt -0.91 eV, formation energy per Te -0.61 eV
- PtTe2: Te per Pt 2.00, formation energy per Pt -1.18 eV, formation energy per Te -0.59 eV

3 PtTe + Te → Pt3Te4: -0.62 ± 0.3 eV, or -0.62 per Te
Pt2Te3 + Te -> 2 PtTe2: -0.54 ± 0.2 eV, or -0.54 per Te

---

## Lowest-energy products of mixtures of solids, 0 K

PtTe2 + 3 Zn -> PtZn + 2 ZnTe
Formation energies (eV): PtTe2 -1.181; Zn 0.000; PtZn -1.239; ZnTe -1.214.
ΔE = 1×(-1.239) + 2×(-1.214) − 1×(-1.181) − 3×(0.000) ≈ -2.49 ± 0.2 eV

NdBr3 + BBr3: no products of lower energy found

Au2O3 + Y2O3: no products of lower energy found

3 NiTe + 2 Sc -> 3 Ni + Sc2Te3
Formation energies (eV): NiTe -0.57; Sc 0.00; Ni 0.00; Sc2Te3 -7.16.
ΔE = 3×(0.00) + 1×(-7.16) − 3×(-0.57) − 2×(0.00) = -5.45 ± 0.3 eV

CeBr3 + Nb: no products of lower energy found

HfS2 + Re: no products of lower energy found

Co2S3 + PbS: no products of lower energy found

3 GeI2 + 2 Tb -> 3 Ge + 2 TbI3
Formation energies (eV): GeI2 -0.926; Tb 0.000; Ge 0.000; TbI3 -6.008.
ΔE = 3×(0.000) + 2×(-6.008) − 3×(-0.926) − 2×(0.000) ≈ -9.24 ± 0.2 eV

Yb2Se3 + Na2Se -> 2 NaYbSe2
Formation energies (eV): Yb2Se3 -9.317; Na2Se -3.805; NaYbSe2 -7.188.
ΔE = 2×(-7.188) − 1×(-9.317) − 1×(-3.805) ≈ -1.25 ± 0.2 eV

HoCl3 + Bi: no products of lower energy found

---

PtTe2 + ZnTe: no products of lower energy found
Al2Te3 + PdTe2: no products of lower energy found
FeCl3 + BaCl2: no products of lower energy found
FeBr3 + Pm → Fe + PmBr3   -5.63 ± 0.1 eV
IrO2 + 2 SrO → Sr2IrO4   -0.63 ± 0.12 eV
FeS + ZrS2: no products of lower energy found

---

8 PtTe + 8 Ni -> 5 NiPt + Ni3Te2 + 3 PtTe2   -1.44 ± 0.9 eV
3 HfO2 + 4 Ce -> 3 Hf + 2 Ce2O3   -2.63 ± 0.3 eV
Gd2Te3 + Dy2Te3: no products of lower energy found
CeTe2 + 4 Li -> Ce + 2 Li2Te   -2.56 ± 0.3 eV
SiS2 + Cs2S -> Cs2SiS3   -2.12 ± 0.14 eV
CrI3 + Pt: no products of lower energy found
3 PbCl4 + 2 Tc -> 3 PbCl2 + 2 TcCl3   -6.83 ± 0.3 eV
2 EuCl3 + Sn -> 2 EuCl2 + SnCl2   -1.33 ± 0.18 eV

---

PtTe + PdTe2 ⟶ PdTe + PtTe2   -0.24 ± 0.15 eV
18 SbF5 + 15 U ⟶ 8 Sb + 10 SbF3 + 15 UF4   -144.00 ± 0.8 eV
3 PdS + 2 Sm ⟶ 3 Pd + Sm2S3   -9.30 ± 0.3 eV
6 As2O5 + 30 Cd ⟶ 5 CdAs2 + 22 CdO + Cd3As2O8   -23.51 ± 0.8 eV
NdCl3 + BCl3: no products of lower energy found
SiI4 + GeI4: no products of lower energy found
SrS + Ag: no products of lower energy found
CCl3 + DyCl3: no products of lower energy found
NiI2 + Pt: no products of lower energy found
LuF3 + GaF3: no products of lower energy found